Polymorphs of MgZnNi4O8 (computed, ±7 meV/atom)

A) C2/m, 139.8 Å³ per formula unit, relative energy 0 meV/atom; a = 10.085 Å, b = 5.727 Å, c = 5.113 Å, β = 108.8 °
   Mg: 6 O at 2.07–2.10 Å
   Zn: 6 O at 2.08–2.12 Å
   Ni: 6 O at 1.87–2.06 Å
   O: 3 Ni at 1.87–2.06 Å, 0 to 1 Mg at 2.07–2.10 Å, 0 to 1 Zn at 2.08–2.12 Å
B) P1, 156.2 Å³ per formula unit, relative energy 238 meV/atom; a = 2.839 Å, b = 7.604 Å, c = 7.768 Å, α = 103.0 °, β = 100.4 °, γ = 100.7 °
   Mg: 6 O at 1.94–2.12 Å
   Zn: 5 O at 2.03–2.29 Å
   Ni: 5 to 6 O at 1.84–2.15 Å
   O: 2 to 3 Ni at 1.84–2.15 Å, 0 to 2 Mg at 1.94–2.12 Å, 0 to 2 Zn at 2.03–2.29 Å
C) P1, 138.4 Å³ per formula unit, relative energy 191 meV/atom; a = 2.951 Å, b = 6.908 Å, c = 7.039 Å, α = 80.2 °, β = 79.4 °, γ = 83.0 °
   Mg: 5 O at 2.01–2.06 Å
   Zn: 5 O at 2.00–2.11 Å
   Ni: 5 to 6 O at 1.83–2.20 Å
   O: 2 to 3 Ni at 1.83–2.20 Å, 0 to 2 Mg at 2.01–2.06 Å, 0 to 2 Zn at 2.00–2.11 Å
D) Cm, 143.1 Å³ per formula unit, relative energy 186 meV/atom; a = 13.702 Å, b = 2.835 Å, c = 8.499 Å, β = 119.9 °
   Mg: 5 O at 1.88–2.23 Å
   Zn: 5 O at 2.02–2.15 Å
   Ni: 5 to 6 O at 1.84–2.08 Å
   O: 2 to 3 Ni at 1.84–2.08 Å, 0 to 2 Mg at 1.88–2.23 Å, 0 to 2 Zn at 2.02–2.15 Å
E) Cm, 141.7 Å³ per formula unit, relative energy 77 meV/atom; a = 10.148 Å, b = 5.615 Å, c = 5.961 Å, β = 123.4 °
   Mg: 4 O at 1.92–2.01 Å
   Zn: 6 O at 2.09–2.13 Å
   Ni: 5 to 6 O at 1.84–2.17 Å
   O: 2 to 3 Ni at 1.84–2.17 Å, 0 to 1 Zn at 2.09–2.13 Å, 0 to 1 Mg at 1.92–2.01 Å

---

Polymorphs of ZnNi2O5

A) P2/c, 93.4 Å³ per formula unit, energy above the lowest 154 meV/atom
   Zn: 4 O at 2.05 Å
   Ni: 5 O at 1.82–1.94 Å
   O: 1 to 3 Ni at 1.82–1.94 Å, 0 to 2 Zn at 2.05 Å, 0 to 1 O at 1.47 Å

B) P1, 80.4 Å³ per formula unit, energy above the lowest 0 meV/atom
   Zn: 5 O at 1.94–2.30 Å
   Ni: 6 O at 1.84–2.13 Å
   O: 2 to 3 Ni at 1.84–2.13 Å, 0 to 2 Zn at 1.94–2.30 Å, 0 to 1 O at 1.42 Å